# Lowest-energy products of mixtures of solids, 0 K (calculated, from a machine-learned potential)

Bi2S3 + ThS2: no products of lower energy found

4 Hg2Cl2 + 3 Nb -> 8 Hg + Nb3Cl8
Formation energies (kcal/mol): Hg2Cl2 -63; Nb 0; Hg 0; Nb3Cl8 -386.
ΔE = 8×(0) + 1×(-386) − 4×(-63) − 3×(0) = -134 ± 9 kcal/mol

LuBr3 + 3 Li -> Lu + 3 LiBr
Formation energies (kcal/mol): LuBr3 -183.6; Li 0.0; Lu 0.0; LiBr -82.4.
ΔE = 1×(0.0) + 3×(-82.4) − 1×(-183.6) − 3×(0.0) ≈ -64 ± 3 kcal/mol

FeF2 + YbF3: no products of lower energy found

3 NbBr5 + 5 Sc -> 3 Nb + 5 ScBr3
Formation energies (kcal/mol): NbBr5 -128; Sc 0; Nb 0; ScBr3 -170.
ΔE = 3×(0) + 5×(-170) − 3×(-128) − 5×(0) = -466 ± 10 kcal/mol

BeCl2 + OsCl4: no products of lower energy found

RhCl3 + EuCl3: no products of lower energy found

3 PaBr5 + 5 Sc -> 3 Pa + 5 ScBr3
Formation energies (kcal/mol): PaBr5 -214; Sc 0; Pa 0; ScBr3 -170.
ΔE = 3×(0) + 5×(-170) − 3×(-214) − 5×(0) = -208 ± 10 kcal/mol

# Ba2BiSbO6 polymorphs (±6 kJ/mol)

1) P1, 194.8 Å³ per formula unit, relative energy 708.3 kJ/mol; a = 5.444 Å, b = 5.948 Å, c = 6.960 Å, α = 111.6 °, β = 100.1 °, γ = 103.7 °
   Ba: 7 to 9 O at 2.57–3.16 Å
   Bi: 3 O at 2.31–2.41 Å
   Sb: 4 O at 1.92–2.29 Å
   O: 0 to 1 O at 1.50 Å, 0 to 1 Bi at 2.31–2.41 Å, 2 to 3 Ba at 2.57–3.16 Å, 0 to 1 Sb at 1.92–2.29 Å

2) R-3, 154.2 Å³ per formula unit, relative energy 0.2 kJ/mol; a = 6.044 Å, c = 14.625 Å
   Ba: 12 O at 2.75–3.30 Å
   Bi: 6 O at 2.30 Å
   Sb: 6 O at 1.99 Å
   O: 1 Sb at 1.99 Å, 1 Bi at 2.30 Å, 4 Ba at 2.75–3.30 Å

3) Pn-3, 154.6 Å³ per formula unit, relative energy 5.6 kJ/mol; a = 8.520 Å
   Ba: 12 O at 2.83–3.20 Å
   Bi: 6 O at 2.29 Å
   Sb: 6 O at 1.99 Å
   O: 1 Sb at 1.99 Å, 1 Bi at 2.29 Å, 4 Ba at 2.83–3.20 Å

4) P1, 231.7 Å³ per formula unit, relative energy 1018.5 kJ/mol; a = 5.337 Å, b = 6.354 Å, c = 7.795 Å, α = 69.0 °, β = 71.0 °, γ = 89.5 °
   Ba: 8 O at 2.64–2.87 Å
   Bi: 2 O at 2.51–2.60 Å
   Sb: 4 O at 2.23–2.32 Å
   O: 1 O at 1.51 Å, 0 to 1 Sb at 2.23–2.32 Å, 2 to 3 Ba at 2.64–2.87 Å, 0 to 1 Bi at 2.51–2.60 Å

5) Fm-3m, 154.8 Å³ per formula unit, relative energy 7.3 kJ/mol; a = 8.524 Å
   Ba: 12 O at 3.02 Å
   Bi: 6 O at 2.28 Å
   Sb: 6 O at 1.98 Å
   O: 1 Sb at 1.98 Å, 1 Bi at 2.28 Å, 4 Ba at 3.02 Å

6) C2/m, 154.2 Å³ per formula unit, relative energy 0.0 kJ/mol; a = 10.400 Å, b = 6.000 Å, c = 6.060 Å, β = 125.3 °
   Ba: 12 O at 2.72–3.35 Å
   Bi: 6 O at 2.30 Å
   Sb: 6 O at 1.99 Å
   O: 1 Sb at 1.99 Å, 1 Bi at 2.30 Å, 4 Ba at 2.72–3.35 Å

# Sr2BiSbO6 polymorphs (±7 meV/atom)

1) Pn-3, 146.3 Å³ per formula unit, energy above the lowest 0 meV/atom
   Sr: 12 O at 2.95 Å
   Sr: 8 O at 2.51–3.04 Å
   Bi: 6 O at 2.30 Å
   Sb: 6 O at 1.98 Å
   O: 1 Sb at 1.98 Å, 1 Bi at 2.30 Å, 3 Sr at 2.51–3.04 Å
2) Fm-3m, 149.2 Å³ per formula unit, energy above the lowest 66 meV/atom
   Sr: 12 O at 2.98 Å
   Bi: 6 O at 2.25 Å
   Sb: 6 O at 1.96 Å
   O: 1 Sb at 1.96 Å, 1 Bi at 2.25 Å, 4 Sr at 2.98 Å